# Relaxed crystal structures (calculated, ±0.05 eV/atom)

HoTiSi
Space group P4/nmm (No. 129), 6 atoms in the conventional cell, origin choice 2
Cell: a = 3.997 Å, c = 7.511 Å
Ho ×2 at 0.2500 0.2500 0.3463; neighbours 5 Si at 2.94–3.10 Å, 4 Ti at 3.28 Å, 8 Ho at 3.65–4.00 Å
Ti ×2 at 0.2500 0.7500 0.0000; neighbours 4 Si at 2.69 Å, 8 Ti at 2.83–4.00 Å, 4 Ho at 3.28 Å
Si ×2 at 0.2500 0.2500 0.7596; neighbours 4 Ti at 2.69 Å, 5 Ho at 2.94–3.10 Å
Volume 60.0 Å³ per formula unit, formation energy −0.703 eV/atom

---

SmHo3
Space group P6_3/mmc (No. 194), 8 atoms in the conventional cell
Cell: a = 7.104 Å, c = 5.649 Å
Sm ×2 at 0.6667 0.3333 0.2500; neighbours 12 Ho at 3.50–3.55 Å
Ho ×6 at 0.3314 0.1657 0.7500; neighbours 8 Ho at 3.48–3.57 Å, 4 Sm at 3.50–3.55 Å
Volume 123.5 Å³ per formula unit, formation energy 0.006 eV/atom
Same arrangement of atoms: Ba3Dy, GaSn3, Na3Re, FeAg3

---

Sm3Ho
Space group Pm-3m (No. 221), 4 atoms in the conventional cell
Cell: a = 5.016 Å
Sm ×3 at 0.0000 0.5000 0.5000; neighbours 8 Sm at 3.55 Å, 4 Ho at 3.55 Å
Ho ×1 at 0.0000 0.0000 0.0000; neighbours 12 Sm at 3.55 Å
Volume 126.2 Å³ per formula unit, formation energy 0.018 eV/atom
Same arrangement of atoms: LiY3, Tb3Np, AgHg3, Tb3Er

---

SmHo3
Space group I4/mmm (No. 139), 8 atoms in the conventional cell
Cell: a = 4.967 Å, c = 9.912 Å
Sm ×2 at 0.0000 0.0000 0.0000; neighbours 12 Ho at 3.51 Å
Ho ×4 at 0.5000 0.0000 0.7500; neighbours 4 Sm at 3.51 Å, 8 Ho at 3.51 Å
Ho ×2 at 0.0000 0.0000 0.5000; neighbours 8 Ho at 3.51 Å, 4 Sm at 3.51 Å
Volume 122.3 Å³ per formula unit, formation energy 0.027 eV/atom
Same arrangement of atoms: Na3Mn, Pm3Sm, LiNi3, Ca3Y

---

SmHoZn2
Space group Fm-3m (No. 225), 16 atoms in the conventional cell
Cell: a = 7.125 Å
Sm ×4 at 0.0000 0.0000 0.0000; neighbours 8 Zn at 3.09 Å, 6 Ho at 3.56 Å
Ho ×4 at 0.5000 0.5000 0.5000; neighbours 8 Zn at 3.09 Å, 6 Sm at 3.56 Å
Zn ×8 at 0.2500 0.2500 0.2500; neighbours 4 Ho at 3.09 Å, 4 Sm at 3.09 Å
Volume 90.4 Å³ per formula unit, formation energy −0.363 eV/atom
Same arrangement of atoms: MgSmHg2, CaSmZn2, YbCeAg2, HoErCd2

---

Ho11Sn10
Space group I4/mmm (No. 139), 84 atoms in the conventional cell
Cell: a = 11.483 Å, c = 16.700 Å
Ho ×16 at 0.2515 0.0000 0.8123; neighbours 7 Sn at 3.04–3.41 Å, 10 Ho at 3.62–4.54 Å
Ho ×8 at 0.1775 0.1775 0.0000; neighbours 7 Sn at 2.90–3.49 Å, 10 Ho at 3.84–4.08 Å
Ho ×4 at 0.0000 0.0000 0.6674; neighbours 9 Sn at 3.35–3.67 Å, 8 Ho at 3.77–3.94 Å
Ho ×16 at 0.3302 0.0000 0.6022; neighbours 7 Sn at 3.02–3.23 Å, 8 Ho at 3.41–4.08 Å
Sn ×8 at 0.5000 0.8567 0.5000; neighbours 8 Ho at 2.90–3.36 Å, 1 Sn at 3.29 Å
Sn ×4 at 0.0000 0.0000 0.8869; neighbours 9 Ho at 3.15–3.67 Å
Sn ×8 at 0.8709 0.8709 0.5000; neighbours 4 Sn at 2.96–3.19 Å, 7 Ho at 3.14–3.49 Å
Sn ×4 at 0.5000 0.0000 0.7500; neighbours 8 Ho at 3.04–3.15 Å
Sn ×16 at 0.2063 0.2063 0.6755; neighbours 2 Sn at 2.86–3.19 Å, 8 Ho at 3.02–3.49 Å
Volume 550.5 Å³ per formula unit, formation energy −0.874 eV/atom
Same arrangement of atoms: Sm11Sn10, Tm11Sn10, Er11Sn10, Tb11Sn10